# Relaxed crystal structures (computed, ±5 kJ/mol per atom)

### Li2Si
Space group R-3m (No. 166), 18 atoms in the conventional cell
Cell: a = 4.327 Å, c = 18.357 Å
Li ×6 at 0.3333 0.6667 0.3104; neighbours 6 Si at 2.60–2.94 Å, 7 Li at 2.64–3.16 Å
Li ×6 at 0.0000 0.0000 0.2051; neighbours 4 Si at 2.63–2.78 Å, 7 Li at 2.77–3.16 Å
Si ×6 at 0.6667 0.3333 0.2716; neighbours 1 Si at 2.27 Å, 10 Li at 2.60–2.94 Å
Volume 49.6 Å³ per formula unit, formation energy −61 kJ/mol

---

### CuCr4GaSe8
Space group F-43m (No. 216), 56 atoms in the conventional cell
Cell: a = 10.416 Å
Cr ×16 at 0.3709 0.6291 0.6291; neighbours 6 Se at 2.48–2.56 Å
Ga ×4 at 0.7500 0.2500 0.2500; neighbours 4 Se at 2.42 Å
Cu ×4 at 0.0000 0.0000 0.0000; neighbours 4 Se at 2.40 Å
Se ×16 at 0.1328 0.8672 0.8672; neighbours 1 Cu at 2.40 Å, 3 Cr at 2.48 Å
Se ×16 at 0.6160 0.3840 0.3840; neighbours 1 Ga at 2.42 Å, 3 Cr at 2.56 Å
Volume 282.5 Å³ per formula unit, formation energy −984 kJ/mol

---

### Na15Ca2Nb10Si15P3O72
Space group P1 (No. 1), 117 atoms in the conventional cell
Cell: a = 8.930 Å, b = 8.935 Å, c = 22.156 Å, α = 89.75 °, β = 89.64 °, γ = 60.03 °
Na: neighbours 5 to 8 O at 2.22–3.02 Å
Ca: neighbours 6 O at 2.18–2.43 Å
Nb: neighbours 6 O at 1.87–2.19 Å
Si: neighbours 4 O at 1.56–1.68 Å
P: neighbours 4 O at 1.51–1.56 Å
O: neighbours 0 to 1 Si at 1.56–1.68 Å, 0 to 1 Nb at 1.87–2.19 Å, 0 to 3 Na at 2.22–3.02 Å, 0 to 1 P at 1.51–1.56 Å, 0 to 1 Ca at 2.18–2.43 Å
Volume 1531.3 Å³ per formula unit, formation energy −32212 kJ/mol

---

### MgZn2Ti2P2O10
Space group P1 (No. 1), 17 atoms in the conventional cell
Cell: a = 5.608 Å, b = 6.077 Å, c = 7.290 Å, α = 107.82 °, β = 107.98 °, γ = 93.68 °
Mg ×1 at 0.2438 0.6118 0.0963; neighbours 4 O at 1.96–2.17 Å
Ti ×1 at 0.5486 0.0850 0.5173; neighbours 5 O at 1.91–2.29 Å
Ti ×1 at 0.4678 0.9943 0.9844; neighbours 6 O at 1.97–2.23 Å
Zn ×1 at 0.5712 0.4341 0.9188; neighbours 2 O at 1.91–2.09 Å, 1 Zn at 2.37 Å
Zn ×1 at 0.7578 0.6465 0.2752; neighbours 3 O at 1.97–2.31 Å, 1 Zn at 2.37 Å
P ×1 at 0.8263 0.6678 0.7175; neighbours 4 O at 1.53–1.55 Å
P ×1 at 0.1011 0.2937 0.2446; neighbours 4 O at 1.50–1.58 Å
O ×1 at 0.6360 0.7242 0.8327; neighbours 1 P at 1.54 Å, 1 Zn at 2.09 Å, 1 Ti at 2.13 Å
O ×1 at 0.7844 0.8003 0.5632; neighbours 1 P at 1.54 Å, 1 Zn at 1.97 Å, 1 Ti at 2.29 Å
O ×1 at 0.2280 0.2480 0.0768; neighbours 1 P at 1.56 Å, 1 Mg at 2.17 Å, 1 Ti at 2.20 Å
O ×1 at 0.2501 0.2414 0.4312; neighbours 1 P at 1.50 Å, 1 Ti at 2.01 Å
O ×1 at 0.1078 0.5679 0.3031; neighbours 1 P at 1.58 Å, 1 Mg at 1.96 Å, 1 Zn at 2.01 Å
O ×1 at 0.8268 0.1708 0.1577; neighbours 1 P at 1.51 Å, 1 Ti at 2.03 Å
O ×1 at 0.7827 0.4013 0.6167; neighbours 1 P at 1.53 Å, 1 Ti at 2.04 Å
O ×1 at 0.1038 0.7418 0.8713; neighbours 1 P at 1.55 Å, 1 Mg at 2.00 Å, 1 Ti at 2.23 Å
O ×1 at 0.4869 0.9126 0.2353; neighbours 2 Ti at 1.91–2.01 Å, 1 Mg at 1.98 Å, 1 Zn at 2.31 Å
O ×1 at 0.4723 0.1066 0.7591; neighbours 2 Ti at 1.91–1.97 Å, 1 Zn at 1.91 Å
Volume 221.5 Å³ per formula unit, formation energy −3914 kJ/mol